## Relaxed crystal structures (computed, machine-learned potential, ±1.2 kcal/mol per atom)

### C3N4
Space group P31c (No. 159), 28 atoms in the conventional cell
Cell: a = 6.456 Å, c = 4.703 Å
C ×6 at 0.5169 0.0812 0.2033; neighbours 4 N at 1.43–1.47 Å
C ×6 at 0.1662 0.2550 0.9937; neighbours 4 N at 1.45 Å
N ×2 at 0.0000 0.0000 0.9933; neighbours 3 C at 1.45 Å
N ×2 at 0.3333 0.6667 0.6240; neighbours 3 C at 1.47 Å
N ×6 at 0.3462 0.9485 0.9733; neighbours 3 C at 1.45–1.47 Å
N ×6 at 0.3144 0.3212 0.2468; neighbours 3 C at 1.43–1.45 Å
Volume 42.4 Å³ per formula unit, formation energy 83 kcal/mol
Same arrangement of atoms: Ge3N4, Si3N4, Cr3N4, Ti3N4

### C3N
Space group P2_12_12_1 (No. 19), 16 atoms in the conventional cell
Cell: a = 3.808 Å, b = 4.383 Å, c = 9.126 Å
C ×4 at 0.9600 0.8719 0.6807; neighbours 3 C at 1.34–1.47 Å
C ×4 at 0.3886 0.4325 0.1924; neighbours 1 N at 1.34 Å, 2 C at 1.46 Å
C ×4 at 0.1290 0.4630 0.9550; neighbours 1 N at 1.22 Å, 1 C at 1.34 Å
N ×4 at 0.1907 0.5367 0.0813; neighbours 2 C at 1.22–1.34 Å
Volume 38.1 Å³ per formula unit, formation energy 82 kcal/mol

### C3N
Space group C2/m (No. 12), 8 atoms in the conventional cell
Cell: a = 6.000 Å, b = 5.644 Å, c = 3.341 Å, β = 123.54 °
C ×2 at 0.0000 0.5000 0.5000; neighbours 2 C at 1.27 Å
C ×4 at 0.2547 0.5000 0.7548; neighbours 1 N at 1.23 Å, 1 C at 1.27 Å
N ×2 at 0.0000 0.0000 0.0000; neighbours 2 C at 1.23 Å
Volume 47.1 Å³ per formula unit, formation energy 103 kcal/mol

### C3N
Space group P1 (No. 1), 4 atoms in the conventional cell
Cell: a = 2.564 Å, b = 3.487 Å, c = 4.748 Å, α = 70.96 °, β = 74.34 °, γ = 68.87 °
C ×1 at 0.9108 0.0010 0.5524; neighbours 3 C at 1.37–1.45 Å
C ×1 at 0.3374 0.9977 0.7025; neighbours 1 N at 1.33 Å, 2 C at 1.45 Å
C ×1 at 0.0594 0.0046 0.2515; neighbours 1 N at 1.19 Å, 1 C at 1.37 Å
N ×1 at 0.1924 0.9967 0.9935; neighbours 2 C at 1.19–1.33 Å
Volume 36.9 Å³ per formula unit, formation energy 78 kcal/mol

### NaCN
Space group Cm (No. 8), 6 atoms in the conventional cell
Cell: a = 5.046 Å, b = 5.028 Å, c = 4.664 Å, β = 118.68 °
Na ×2 at 0.5906 0.5000 0.0001; neighbours 4 N at 2.52–2.60 Å
C ×2 at 0.2806 0.5000 0.3928; neighbours 1 N at 1.18 Å
N ×2 at 0.1293 0.5000 0.1071; neighbours 1 C at 1.18 Å, 4 Na at 2.52–2.60 Å
Volume 51.9 Å³ per formula unit, formation energy -20 kcal/mol

### NaC2N3
Space group P2_1/c (No. 14), 72 atoms in the conventional cell
Cell: a = 3.465 Å, b = 23.240 Å, c = 10.978 Å, β = 99.50 °
Na ×4 at 0.7773 0.3866 0.9294; neighbours 6 N at 2.38–2.66 Å
Na ×4 at 0.3445 0.2581 0.5087; neighbours 7 N at 2.50–2.75 Å
Na ×4 at 0.0840 0.4873 0.3513; neighbours 6 N at 2.38–2.84 Å
C ×4 at 0.6988 0.9722 0.3787; neighbours 2 N at 1.17–1.31 Å
C ×4 at 0.8024 0.2956 0.2241; neighbours 3 N at 1.34–1.36 Å
C ×4 at 0.5377 0.1164 0.6757; neighbours 3 N at 1.35 Å
C ×4 at 0.3563 0.6467 0.6242; neighbours 3 N at 1.35 Å
C ×4 at 0.4665 0.4061 0.5307; neighbours 2 N at 1.17–1.30 Å
C ×4 at 0.9155 0.7082 0.2353; neighbours 2 N at 1.17–1.30 Å
N ×4 at 0.6693 0.3338 0.1355; neighbours 2 C at 1.34 Å, 2 Na at 2.65–2.69 Å
N ×4 at 0.4664 0.8967 0.2044; neighbours 2 C at 1.35 Å, 2 Na at 2.75–2.84 Å
N ×4 at 0.7769 0.6728 0.1652; neighbours 1 C at 1.17 Å, 3 Na at 2.43–2.74 Å
N ×4 at 0.3457 0.0514 0.0682; neighbours 1 C at 1.17 Å, 3 Na at 2.38–2.57 Å
N ×4 at 0.3965 0.8579 0.0040; neighbours 2 C at 1.30–1.35 Å, 1 Na at 2.50 Å
N ×4 at 0.2103 0.8024 0.1548; neighbours 2 C at 1.35 Å, 2 Na at 2.61–2.75 Å
N ×4 at 0.4033 0.0783 0.5852; neighbours 2 C at 1.31–1.35 Å, 2 Na at 2.45–2.66 Å
N ×4 at 0.0521 0.7537 0.8182; neighbours 2 C at 1.30–1.36 Å, 2 Na at 2.52–2.58 Å
N ×4 at 0.2041 0.5180 0.1487; neighbours 1 C at 1.17 Å, 2 Na at 2.38–2.44 Å
Volume 72.7 Å³ per formula unit, formation energy -18 kcal/mol

### Na2CN2
Space group C2/m (No. 12), 10 atoms in the conventional cell
Cell: a = 4.998 Å, b = 4.943 Å, c = 5.474 Å, β = 109.51 °
Na ×4 at 0.3238 0.0000 0.6918; neighbours 5 N at 2.39–2.59 Å
C ×2 at 0.5000 0.5000 0.0000; neighbours 2 N at 1.24 Å
N ×4 at 0.1593 0.0000 0.2278; neighbours 1 C at 1.24 Å, 5 Na at 2.39–2.59 Å
Volume 63.7 Å³ per formula unit, formation energy -59 kcal/mol

### NaC4N3
Space group P-1 (No. 2), 16 atoms in the conventional cell
Cell: a = 3.644 Å, b = 7.664 Å, c = 9.209 Å, α = 73.98 °, β = 88.91 °, γ = 79.24 °
Na ×2 at 0.8268 0.8462 0.1576; neighbours 6 N at 2.37–2.58 Å
C ×2 at 0.7478 0.8186 0.7993; neighbours 1 N at 1.17 Å, 1 C at 1.39 Å
C ×2 at 0.7039 0.7079 0.7058; neighbours 3 C at 1.39 Å
C ×2 at 0.6292 0.5306 0.7693; neighbours 1 N at 1.17 Å, 1 C at 1.40 Å
C ×2 at 0.7584 0.7684 0.5495; neighbours 1 N at 1.16 Å, 1 C at 1.41 Å
N ×2 at 0.8042 0.8147 0.4204; neighbours 1 C at 1.16 Å, 1 Na at 2.37 Å
N ×2 at 0.5693 0.3820 0.8204; neighbours 1 C at 1.17 Å, 2 Na at 2.43–2.52 Å
N ×2 at 0.7826 0.9103 0.8784; neighbours 1 C at 1.17 Å, 3 Na at 2.48–2.58 Å
Volume 121.3 Å³ per formula unit, formation energy 25 kcal/mol

* * *

## Relaxed crystal structures (±5 kJ/mol per atom)

### C3N4
Space group I-43d (No. 220), 28 atoms in the conventional cell
Cell: a = 5.411 Å
C ×12 at 0.5000 0.7500 0.3750; neighbours 4 N at 1.46 Å
N ×16 at 0.7821 0.7821 0.7821; neighbours 3 C at 1.46 Å
Volume 39.6 Å³ per formula unit, formation energy 487 kJ/mol
Same arrangement of atoms: Ge3N4

### Rb3Mn2Cl7
Space group I4/mmm (No. 139), 24 atoms in the conventional cell
Cell: a = 4.810 Å, c = 32.946 Å
Rb ×4 at 0.0000 0.0000 0.1923; neighbours 9 Cl at 3.27–3.44 Å
Rb ×2 at 0.0000 0.0000 0.5000; neighbours 4 Cl at 3.40 Å
Mn ×4 at 0.0000 0.0000 0.3652; neighbours 5 Cl at 2.43–2.44 Å
Cl ×4 at 0.5000 0.5000 0.2085; neighbours 1 Mn at 2.43 Å, 5 Rb at 3.27–3.44 Å
Cl ×8 at 0.0000 0.5000 0.1216; neighbours 2 Mn at 2.44 Å, 2 Rb at 3.35 Å
Cl ×2 at 0.0000 0.0000 0.0000; neighbours 4 Rb at 3.40 Å
Volume 381.1 Å³ per formula unit, formation energy -2189 kJ/mol

### Li4Co5Sb3O16
Space group Cm (No. 8), 56 atoms in the conventional cell
Cell: a = 10.238 Å, b = 5.927 Å, c = 9.515 Å, β = 91.16 °
Li ×2 at 0.6684 0.0000 0.8747; neighbours 4 O at 1.94–2.14 Å
Li ×2 at 0.9686 0.0000 0.9876; neighbours 4 O at 1.75–2.23 Å
Li ×2 at 0.9844 0.0000 0.5035; neighbours 4 O at 1.75–1.92 Å
Li ×2 at 0.3323 0.0000 0.4004; neighbours 4 O at 1.94–2.00 Å
Co ×2 at 0.6767 0.0000 0.5056; neighbours 6 O at 1.84–2.26 Å
Co ×2 at 0.8346 0.0000 0.2206; neighbours 6 O at 2.05–2.10 Å
Co ×2 at 0.3491 0.0000 0.9837; neighbours 6 O at 2.06–2.24 Å
Co ×4 at 0.4160 0.7573 0.7124; neighbours 6 O at 1.90–2.02 Å
Sb ×4 at 0.5882 0.7522 0.2160; neighbours 6 O at 1.94–2.02 Å
Sb ×2 at 0.1690 0.0000 0.7144; neighbours 6 O at 1.98–2.01 Å
O ×4 at 0.5755 0.7394 0.6007; neighbours 1 Li at 1.92 Å, 2 Co at 1.97–2.08 Å, 1 Sb at 2.01 Å
O ×2 at 0.5173 0.0000 0.3382; neighbours 1 Li at 2.00 Å, 2 Sb at 2.02 Å, 1 Co at 2.26 Å
O ×2 at 0.6607 0.0000 0.0992; neighbours 2 Sb at 1.99 Å, 1 Co at 2.10 Å, 1 Li at 2.14 Å
O ×2 at 0.0125 0.0000 0.3231; neighbours 1 Li at 1.75 Å, 2 Sb at 1.98 Å, 1 Co at 2.05 Å
O ×2 at 0.9967 0.0000 0.8067; neighbours 1 Li at 1.75 Å, 2 Co at 1.95 Å, 1 Sb at 1.99 Å
O ×4 at 0.7381 0.7701 0.3434; neighbours 1 Sb at 1.94 Å, 1 Li at 1.94 Å, 2 Co at 2.06–2.16 Å
O ×2 at 0.1615 0.0000 0.1012; neighbours 2 Sb at 2.01 Å, 1 Li at 2.23 Å, 1 Co at 2.24 Å
O ×2 at 0.8319 0.0000 0.6055; neighbours 3 Co at 1.84–2.02 Å, 1 Li at 1.85 Å
O ×4 at 0.2642 0.7727 0.8300; neighbours 2 Co at 1.94–2.16 Å, 1 Li at 1.94 Å, 1 Sb at 1.98 Å
O ×2 at 0.3362 0.0000 0.6081; neighbours 2 Co at 1.92 Å, 1 Li at 1.98 Å, 1 Sb at 2.01 Å
O ×4 at 0.4278 0.7431 0.1046; neighbours 1 Li at 1.87 Å, 1 Sb at 1.94 Å, 2 Co at 2.06 Å
O ×2 at 0.4840 0.0000 0.8209; neighbours 3 Co at 1.90–2.10 Å, 1 Li at 1.95 Å
Volume 288.6 Å³ per formula unit, formation energy -4431 kJ/mol

### BiP4O12
Space group P2_1 (No. 4), 34 atoms in the conventional cell
Cell: a = 7.180 Å, b = 8.723 Å, c = 7.851 Å, β = 91.16 °
Bi ×2 at 0.7663 0.2199 0.2623; neighbours 7 O at 2.20–2.65 Å
P ×2 at 0.6073 0.6905 0.1109; neighbours 4 O at 1.49–1.55 Å
P ×2 at 0.9535 0.8729 0.1017; neighbours 4 O at 1.47–1.62 Å
P ×2 at 0.4926 0.4013 0.6069; neighbours 4 O at 1.47–1.63 Å
P ×2 at 0.8761 0.4931 0.5861; neighbours 4 O at 1.48–1.59 Å
O ×2 at 0.4977 0.3171 0.7923; neighbours 2 P at 1.55–1.63 Å
O ×2 at 0.8875 0.4348 0.4098; neighbours 1 P at 1.48 Å, 1 Bi at 2.36 Å
O ×2 at 0.6799 0.9945 0.4032; neighbours 1 P at 1.48 Å, 1 Bi at 2.35 Å
O ×2 at 0.8191 0.7255 0.1233; neighbours 2 P at 1.55–1.62 Å
O ×2 at 0.9090 0.3360 0.0289; neighbours 1 P at 1.47 Å, 1 Bi at 2.35 Å
O ×2 at 0.1606 0.5134 0.9186; neighbours 1 P at 1.48 Å, 1 Bi at 2.36 Å
O ×2 at 0.4672 0.1729 0.0663; neighbours 1 P at 1.49 Å, 1 Bi at 2.65 Å
O ×2 at 0.4264 0.0300 0.8166; neighbours 1 P at 1.53 Å
O ×2 at 0.6647 0.5123 0.6380; neighbours 2 P at 1.58 Å
O ×2 at 0.9646 0.6440 0.6275; neighbours 1 P at 1.49 Å, 1 Bi at 2.20 Å
O ×2 at 0.4696 0.7858 0.5246; neighbours 1 P at 1.47 Å, 1 Bi at 2.47 Å
O ×2 at 0.9486 0.3646 0.7146; neighbours 2 P at 1.59 Å
Volume 245.8 Å³ per formula unit, formation energy -3405 kJ/mol

* * *

## Crystal structures of FeC6N6 (±2 kcal/mol)

A) P1, 188.2 Å³ per formula unit, relative energy 29.8 kcal/mol; a = 6.100 Å, b = 6.160 Å, c = 6.279 Å, α = 101.6 °, β = 101.9 °, γ = 119.4 °
   Fe: 4 C at 1.89–1.93 Å, 2 N at 2.02 Å
   C: 1 N at 1.15 Å, 0 to 1 Fe at 1.89–1.93 Å, 0 to 1 C at 1.39 Å
   N: 1 C at 1.15 Å, 0 to 1 Fe at 2.02 Å

B) Pc, 203.0 Å³ per formula unit, relative energy 0.0 kcal/mol; a = 4.970 Å, b = 10.572 Å, c = 7.726 Å, β = 90.1 °
   Fe: 4 C at 1.90–1.97 Å, 2 N at 1.91 Å
   C: 1 N at 1.16 Å, 0 to 1 C at 1.39 Å, 0 to 1 Fe at 1.90–1.97 Å
   N: 1 C at 1.16 Å, 0 to 1 Fe at 1.91 Å